# Relaxed crystal structure (computed, ±1.2 kcal/mol per atom)

ScCu2Tl
Space group Amm2 (No. 38), 8 atoms in the conventional cell
Cell: a = 4.171 Å, b = 3.352 Å, c = 9.927 Å
Sc ×2 at 0.5000 0.0000 0.4057; neighbours 7 Cu at 2.75–2.81 Å, 6 Tl at 3.25–3.76 Å, 4 Sc at 3.35–4.17 Å
Tl ×2 at 0.0000 0.5000 0.5907; neighbours 7 Cu at 2.71–2.84 Å, 6 Sc at 3.25–3.76 Å, 2 Tl at 3.35 Å
Cu ×2 at 0.5000 0.0000 0.6864; neighbours 2 Cu at 2.46 Å, 3 Sc at 2.75–2.79 Å, 4 Tl at 2.84 Å
Cu ×2 at 0.0000 0.5000 0.3177; neighbours 2 Cu at 2.46 Å, 3 Tl at 2.71–2.81 Å, 4 Sc at 2.81 Å
Volume 69.4 Å³ per formula unit, formation energy -10 kcal/mol